# Crystal structures (computed, machine-learned potential, ±1.2 kcal/mol per atom)

### Na2HP3O9
Space group P-1 (No. 2), 30 atoms in the conventional cell
Cell: a = 7.113 Å, b = 7.697 Å, c = 7.730 Å, α = 86.35 °, β = 63.12 °, γ = 76.96 °
Na ×2 at 0.8410 0.8575 0.6447; neighbours 6 O at 2.33–2.45 Å
Na ×2 at 0.3419 0.8384 0.6511; neighbours 6 O at 2.30–2.51 Å
P ×2 at 0.1919 0.4550 0.6270; neighbours 4 O at 1.47–1.64 Å
P ×2 at 0.9412 0.2064 0.8460; neighbours 4 O at 1.48–1.62 Å
P ×2 at 0.3448 0.2091 0.8465; neighbours 4 O at 1.47–1.58 Å
H ×2 at 0.5240 0.2290 0.0145; neighbours 1 O at 1.04 Å
O ×2 at 0.0349 0.6007 0.2361; neighbours 2 P at 1.59–1.62 Å
O ×2 at 0.1118 0.1676 0.9361; neighbours 2 P at 1.58–1.62 Å
O ×2 at 0.3112 0.4014 0.7672; neighbours 2 P at 1.58–1.64 Å
O ×2 at 0.3117 0.3343 0.4520; neighbours 1 P at 1.48 Å, 2 Na at 2.31–2.35 Å
O ×2 at 0.8508 0.3495 0.3819; neighbours 1 P at 1.47 Å, 2 Na at 2.30–2.33 Å
O ×2 at 0.7261 0.2225 0.0158; neighbours 1 P at 1.48 Å, 1 Na at 2.43 Å
O ×2 at 0.0148 0.0706 0.6879; neighbours 1 P at 1.48 Å, 3 Na at 2.38–2.51 Å
O ×2 at 0.3722 0.2282 0.0287; neighbours 1 H at 1.04 Å, 1 P at 1.53 Å, 1 Na at 2.43 Å
O ×2 at 0.5101 0.0756 0.6950; neighbours 1 P at 1.47 Å, 3 Na at 2.45–2.51 Å
Volume 183.7 Å³ per formula unit, formation energy -817 kcal/mol

### ZnCdTe2
Space group I-42d (No. 122), 16 atoms in the conventional cell
Cell: a = 6.293 Å, c = 12.464 Å
Zn ×4 at 0.5000 0.5000 0.5000; neighbours 4 Te at 2.64 Å
Cd ×4 at 0.5000 0.5000 0.0000; neighbours 4 Te at 2.80 Å
Te ×8 at 0.7283 0.7500 0.6250; neighbours 2 Zn at 2.64 Å, 2 Cd at 2.80 Å
Volume 123.4 Å³ per formula unit, formation energy -52 kcal/mol